## Crystal structure (calculated, ±0.03 eV/atom)

Rb3ClO
Space group Pnma (No. 62), 20 atoms in the conventional cell
Cell: a = 8.562 Å, b = 4.297 Å, c = 15.460 Å
Rb ×4 at 0.5213 0.7500 0.0967
Rb ×4 at 0.6655 0.7500 0.5032
Rb ×4 at 0.6924 0.2500 0.2887
Cl ×4 at 0.5945 0.2500 0.6748
O ×4 at 0.6767 0.7500 0.9383
Volume 142.2 Å³ per formula unit, formation energy -1.580 eV/atom